Relaxed crystal structure (calculated, machine-learned potential, ±0.05 eV per atom)

Y2RuAl
Space group Fm-3m (No. 225), 16 atoms in the conventional cell
Cell: a = 6.979 Å
Y ×8; neighbours 4 Ru at 3.02 Å, 4 Al at 3.02 Å, 6 Y at 3.49 Å
Al ×4; neighbours 8 Y at 3.02 Å
Ru ×4; neighbours 8 Y at 3.02 Å
Volume 85.0 Å³ per formula unit, formation energy -1.43 eV per formula unit